Crystal structures (computed, ±0.05 eV/atom)

### SmHoRh2
Space group Fm-3m (No. 225), 16 atoms in the conventional cell
Cell: a = 6.815 Å
Sm ×4 at 0.0000 0.0000 0.5000
Ho ×4 at 0.0000 0.0000 0.0000
Rh ×8 at 0.7500 0.2500 0.2500
Volume 79.1 Å³ per formula unit, formation energy -0.806 eV/atom

---

### HoRh2Sn
Space group Fm-3m (No. 225), 16 atoms in the conventional cell
Cell: a = 6.538 Å
Ho ×4 at 0.5000 0.5000 0.5000
Sn ×4 at 0.5000 0.5000 0.0000
Rh ×8 at 0.2500 0.2500 0.2500
Volume 69.9 Å³ per formula unit, formation energy -0.880 eV/atom

---

### TbHoRh2
Space group Fm-3m (No. 225), 16 atoms in the conventional cell
Cell: a = 6.776 Å
Tb ×4 at 0.0000 0.0000 0.5000
Ho ×4 at 0.0000 0.0000 0.0000
Rh ×8 at 0.7500 0.2500 0.2500
Volume 77.8 Å³ per formula unit, formation energy -0.856 eV/atom

---

### HoTmRh2
Space group Fm-3m (No. 225), 16 atoms in the conventional cell
Cell: a = 6.716 Å
Ho ×4 at 0.5000 0.5000 0.5000
Tm ×4 at 0.5000 0.5000 0.0000
Rh ×8 at 0.2500 0.7500 0.7500
Volume 75.7 Å³ per formula unit, formation energy -0.917 eV/atom

---

### HoRh2Zn
Space group Fm-3m (No. 225), 16 atoms in the conventional cell
Cell: a = 6.362 Å
Ho ×4 at 0.0000 0.5000 0.0000
Zn ×4 at 0.5000 0.5000 0.0000
Rh ×8 at 0.7500 0.2500 0.7500
Volume 64.4 Å³ per formula unit, formation energy -0.693 eV/atom

---

### HoRhZn
Space group Pnma (No. 62), 12 atoms in the conventional cell
Cell: a = 6.816 Å, b = 4.010 Å, c = 8.024 Å
Ho ×4 at 0.0375 0.7500 0.8172
Zn ×4 at 0.6365 0.7500 0.0623
Rh ×4 at 0.2454 0.2500 0.6246
Volume 54.8 Å³ per formula unit, formation energy -0.732 eV/atom

Crystal structure (±1.2 kcal/mol per atom)

### Ho3Ru
Space group Pnma (No. 62), 16 atoms in the conventional cell
Cell: a = 7.207 Å, b = 9.073 Å, c = 6.185 Å
Ho ×8 at 0.1765 0.0630 0.3363; neighbours 3 Ru at 2.81–3.15 Å, 11 Ho at 3.39–3.84 Å
Ho ×4 at 0.0391 0.2500 0.8700; neighbours 3 Ru at 2.70–3.80 Å, 12 Ho at 3.48–3.90 Å
Ru ×4 at 0.3831 0.2500 0.0434; neighbours 9 Ho at 2.70–3.80 Å
Volume 101.1 Å³ per formula unit, formation energy -28 kcal/mol